Lowest-energy products of mixtures of solids, 0 K (computed)

RuF3 + Eu = Ru + EuF3   -972 ± 10 kJ/mol
Bi2Se3 + PdSe2: no products of lower energy found
ThCl4 + GeCl4: no products of lower energy found
Sm2S3 + NiS: no products of lower energy found
OsBr4 + AuBr3: no products of lower energy found
2 KCl + ReCl4 = K2ReCl6   -107 ± 6 kJ/mol

3 UTe3 + 4 Bi ⟶ Bi4Te3 + 3 UTe2
Formation energies (kJ/mol): UTe3 -327; Bi 0; Bi4Te3 -96; UTe2 -311.
ΔE = 1×(-96) + 3×(-311) − 3×(-327) − 4×(0) = -48 ± 60 kJ/mol

CdCl2 + Ag: no products of lower energy found

AgCl + HoCl3: no products of lower energy found

EuI2 + Tb: no products of lower energy found

Nb2O5 + ReO2: no products of lower energy found

TbCl3 + Fe: no products of lower energy found

WSe2 + Dy2Se3: no products of lower energy found

CeI3 + ZnI2: no products of lower energy found

US3 + Cr -> CrUS3
Formation energies (kJ/mol): US3 -549; Cr 0; CrUS3 -698.
ΔE = 1×(-698) − 1×(-549) − 1×(0) = -149 ± 40 kJ/mol

Co2S3 + Yb2S3: no products of lower energy found

Sm2O3 + La2O3: no products of lower energy found

PrI3 + NaI: no products of lower energy found

AcCl3 + SrCl2: no products of lower energy found

ThF4 + HfF4: no products of lower energy found

DyF3 + Mo: no products of lower energy found

Li2Se + Nd2Se3: no products of lower energy found

TiO2 + Na → NaTiO2
Formation energies (kcal/mol): TiO2 -227; Na 0; NaTiO2 -250.
ΔE = 1×(-250) − 1×(-227) − 1×(0) = -23 ± 1.8 kcal/mol

BiI3 + YI3: no products of lower energy found

Lu2S3 + EuS: no products of lower energy found

FeF3 + Ru: no products of lower energy found

16 PaBr5 + 20 Zr → Pa + 15 PaBr4 + 20 ZrBr
Formation energies (eV): PaBr5 -9.281; Zr 0.000; Pa 0.000; PaBr4 -8.483; ZrBr -2.338.
ΔE = 1×(0.000) + 15×(-8.483) + 20×(-2.338) − 16×(-9.281) − 20×(0.000) ≈ -25.51 ± 0.8 eV

AuCl3 + 3 Ag → Au + 3 AgCl
Formation energies (eV): AuCl3 -1.25; Ag 0.00; Au 0.00; AgCl -1.32.
ΔE = 1×(0.00) + 3×(-1.32) − 1×(-1.25) − 3×(0.00) = -2.71 ± 0.14 eV

TiS2 + 4 K → Ti + 2 K2S   -316 ± 20 kJ/mol
MoO3 + SiO2: no products of lower energy found
PtTe2 + Na2Te: no products of lower energy found
4 GeI2 + 2 PdI2 → 3 GeI4 + Pd2Ge   -145 ± 13 kJ/mol
TbCl3 + HfCl4: no products of lower energy found
Sb2Te3 + HfTe2: no products of lower energy found
8 PuS2 + 5 Tm2S3 → 4 Pu2S3 + Tm10S19   -51 ± 90 kJ/mol
LaI3 + CaI2: no products of lower energy found
MnSe + Cu: no products of lower energy found
IrF4 + 4 Na → Ir + 4 NaF   -1636 ± 17 kJ/mol